# Crystal structure (calculated, from a machine-learned potential, ±3 kJ/mol per atom)

K2CdGeO4
Space group Pca2_1 (No. 29), 64 atoms in the conventional cell
Cell: a = 11.438 Å, b = 5.714 Å, c = 16.040 Å
K ×4 at 0.2268 0.5466 0.1306; neighbours 7 O at 2.70–3.39 Å
K ×4 at 0.4841 0.5057 0.2564; neighbours 6 O at 2.57–3.26 Å
K ×4 at 0.2627 0.0427 0.4953; neighbours 9 O at 2.67–3.52 Å
K ×4 at 0.0092 0.0141 0.3728; neighbours 5 O at 2.59–2.88 Å
Cd ×4 at 0.0134 0.5173 0.5033; neighbours 4 O at 2.16–2.17 Å
Cd ×4 at 0.2396 0.0383 0.2504; neighbours 4 O at 2.14–2.17 Å
Ge ×4 at 0.4906 0.0259 0.1246; neighbours 4 O at 1.75 Å
Ge ×4 at 0.2663 0.5209 0.3825; neighbours 4 O at 1.75 Å
O ×4 at 0.3459 0.1193 0.1442; neighbours 1 Ge at 1.77 Å, 1 Cd at 2.14 Å, 3 K at 2.73–3.26 Å
O ×4 at 0.3131 0.7704 0.3286; neighbours 1 Ge at 1.75 Å, 1 Cd at 2.15 Å, 3 K at 2.65–3.15 Å
O ×4 at 0.6065 0.6378 0.9075; neighbours 1 Ge at 1.76 Å, 1 Cd at 2.17 Å, 3 K at 2.59–2.76 Å
O ×4 at 0.5090 0.7222 0.1160; neighbours 1 Ge at 1.75 Å, 1 Cd at 2.17 Å, 4 K at 2.58–3.52 Å
O ×4 at 0.6777 0.6657 0.3225; neighbours 1 Ge at 1.76 Å, 1 Cd at 2.17 Å, 4 K at 2.62–3.38 Å
O ×4 at 0.0314 0.8428 0.0297; neighbours 1 Ge at 1.76 Å, 1 Cd at 2.16 Å, 4 K at 2.67–3.47 Å
O ×4 at 0.1926 0.6001 0.4739; neighbours 1 Ge at 1.75 Å, 1 Cd at 2.16 Å, 3 K at 2.68–3.30 Å
O ×4 at 0.0792 0.8770 0.2071; neighbours 1 Ge at 1.76 Å, 1 Cd at 2.17 Å, 3 K at 2.57–2.88 Å
Volume 131.1 Å³ per formula unit, formation energy -1447 kJ/mol


# X2CdGe2 (P4/mbm), X = Nd, Sm, Dy, Er, Tm and Yb (±1.2 kcal/mol per atom)

compound	a (Å)	c (Å)	volume per formula unit (Å³)	X–Ge distance (Å)	formation energy (kcal/mol)
Nd2CdGe2	7.403	4.297	117.7	3.01	-96
Sm2CdGe2	7.337	4.254	114.5	2.98	-95
Dy2CdGe2	7.223	4.162	108.6	2.92	-94
Er2CdGe2	7.177	4.121	106.1	2.89	-93
Tm2CdGe2	7.154	4.110	105.2	2.88	-90
Yb2CdGe2	7.203	4.273	110.8	2.97	-69


# Polymorphs of CdGe4C8N2S10 (±16 kJ/mol)

a) P1, 578.4 Å³ per formula unit, relative energy 0.0 kJ/mol
   Cd: 2 C at 2.04–2.12 Å, 1 S at 2.89 Å
   Ge: 3 to 4 S at 2.14–2.38 Å
   C: 0 to 2 C at 1.23–1.40 Å, 0 to 1 N at 1.17–1.50 Å, 0 to 1 S at 1.70–1.74 Å, 0 to 1 Cd at 2.04–2.12 Å
   S: 0 to 2 Ge at 2.14–2.38 Å, 0 to 2 C at 1.70–1.74 Å, 0 to 1 Cd at 2.89 Å
   N: 2 to 4 C at 1.17–1.50 Å

b) P1, 517.9 Å³ per formula unit, relative energy 197.5 kJ/mol
   Cd: 1 C at 2.21 Å, 2 S at 2.60–2.68 Å, 1 Ge at 2.71 Å
   Ge: 3 to 4 S at 2.15–2.31 Å, 0 to 1 Cd at 2.71 Å
   C: 0 to 2 C at 1.28–1.35 Å, 0 to 1 N at 1.19–1.50 Å, 0 to 1 S at 1.66–1.72 Å, 0 to 1 Cd at 2.21 Å
   S: 0 to 2 Ge at 2.15–2.31 Å, 0 to 1 C at 1.66–1.72 Å, 0 to 1 Cd at 2.60–2.68 Å
   N: 2 to 4 C at 1.19–1.50 Å